Crystal structures (computed, ±0.05 eV per atom)

Lu4Hf3O12
Space group P-1 (No. 2), 38 atoms in the conventional cell
Cell: a = 6.257 Å, b = 6.320 Å, c = 12.541 Å, α = 99.34 °, β = 99.28 °, γ = 99.42 °
Lu ×2 at 0.2984 0.6102 0.8186; neighbours 7 O at 2.14–2.44 Å
Lu ×2 at 0.3888 0.8650 0.5975; neighbours 7 O at 2.15–2.59 Å
Lu ×2 at 0.8584 0.6911 0.9468; neighbours 7 O at 2.17–2.56 Å
Lu ×2 at 0.3111 0.6100 0.3180; neighbours 7 O at 2.18–2.54 Å
Hf ×2 at 0.0068 0.0058 0.2518; neighbours 6 O at 2.06–2.11 Å
Hf ×2 at 0.3911 0.8578 0.0948; neighbours 7 O at 2.06–2.47 Å
Hf ×2 at 0.8549 0.6766 0.4465; neighbours 7 O at 2.05–2.80 Å
O ×2 at 0.3173 0.9605 0.7954; neighbours 2 Hf at 2.07–2.13 Å, 2 Lu at 2.27–2.59 Å
O ×2 at 0.0711 0.9208 0.0931; neighbours 2 Hf at 2.10 Å, 2 Lu at 2.23–2.56 Å
O ×2 at 0.3221 0.9435 0.2836; neighbours 2 Hf at 2.06–2.47 Å, 2 Lu at 2.19–2.21 Å
O ×2 at 0.0351 0.8959 0.5884; neighbours 3 Hf at 2.07–2.80 Å, 1 Lu at 2.24 Å
O ×2 at 0.5690 0.8316 0.9622; neighbours 2 Hf at 2.14–2.19 Å, 2 Lu at 2.17–2.34 Å
O ×2 at 0.5876 0.8197 0.4621; neighbours 1 Hf at 2.05 Å, 3 Lu at 2.23–2.34 Å
O ×2 at 0.1854 0.5928 0.9696; neighbours 3 Lu at 2.14–2.22 Å, 1 Hf at 2.17 Å
O ×2 at 0.9252 0.6806 0.7781; neighbours 1 Hf at 2.07 Å, 3 Lu at 2.20–2.44 Å
O ×2 at 0.4293 0.5831 0.1582; neighbours 1 Hf at 2.06 Å, 3 Lu at 2.24–2.33 Å
O ×2 at 0.1729 0.5756 0.4647; neighbours 2 Hf at 2.09–2.18 Å, 2 Lu at 2.18–2.33 Å
O ×2 at 0.9239 0.6934 0.2902; neighbours 2 Hf at 2.09–2.11 Å, 2 Lu at 2.27–2.54 Å
O ×2 at 0.4087 0.5681 0.6578; neighbours 3 Lu at 2.15–2.24 Å, 1 Hf at 2.15 Å
Volume 236.8 Å³ per formula unit, formation energy -75.04 eV per formula unit

Cs2Hg3Se4
Space group Ibam (No. 72), 36 atoms in the conventional cell
Cell: a = 6.410 Å, b = 11.993 Å, c = 14.659 Å
Cs ×8 at 0.2316 0.6186 0.5000; neighbours 8 Se at 3.60–3.87 Å
Hg ×4 at 0.5000 0.5000 0.7500; neighbours 4 Se at 2.68 Å
Hg ×8 at 0.0000 0.3341 0.2500; neighbours 4 Se at 2.47–3.23 Å
Se ×16 at 0.2821 0.6331 0.8615; neighbours 3 Hg at 2.47–3.23 Å, 4 Cs at 3.60–3.87 Å
Volume 281.7 Å³ per formula unit, formation energy -6.89 eV per formula unit

CrO2
Space group Pbcn (No. 60), 12 atoms in the conventional cell
Cell: a = 4.281 Å, b = 5.331 Å, c = 4.861 Å
Cr ×4 at 0.5000 0.3521 0.7500; neighbours 6 O at 1.87–1.92 Å
O ×8 at 0.2340 0.1188 0.9155; neighbours 3 Cr at 1.87–1.92 Å
Volume 27.7 Å³ per formula unit, formation energy -5.99 eV per formula unit

Ca3Mn4BiO12
Space group Pm (No. 6), 20 atoms in the conventional cell
Cell: a = 5.287 Å, b = 7.501 Å, c = 5.345 Å, β = 90.06 °
Ca ×1 at 0.0086 0.5000 0.0414; neighbours 10 O at 2.33–3.00 Å
Ca ×1 at 0.5072 0.0000 0.4597; neighbours 10 O at 2.32–3.00 Å
Ca ×1 at 0.9919 0.0000 0.9604; neighbours 10 O at 2.32–3.01 Å
Mn ×2 at 0.9984 0.7540 0.4993; neighbours 6 O at 1.89–1.94 Å
Mn ×2 at 0.5014 0.2460 0.0023; neighbours 6 O at 1.89–1.94 Å
Bi ×1 at 0.4935 0.5000 0.5477; neighbours 8 O at 2.33–2.58 Å
O ×2 at 0.2131 0.7105 0.7857; neighbours 2 Mn at 1.93 Å, 2 Ca at 2.35–2.64 Å, 1 Bi at 2.51 Å
O ×2 at 0.2887 0.2857 0.2875; neighbours 2 Mn at 1.92 Å, 1 Bi at 2.39 Å, 2 Ca at 2.55–2.60 Å
O ×2 at 0.7901 0.2121 0.2107; neighbours 2 Mn at 1.91 Å, 3 Ca at 2.34–2.61 Å
O ×2 at 0.7086 0.7862 0.7095; neighbours 2 Mn at 1.92 Å, 2 Ca at 2.34–2.57 Å, 1 Bi at 2.58 Å
O ×1 at 0.5713 0.5000 0.9824; neighbours 2 Mn at 1.94 Å, 2 Ca at 2.33–2.99 Å, 1 Bi at 2.36 Å
O ×1 at 0.9287 0.5000 0.4852; neighbours 2 Mn at 1.94 Å, 1 Bi at 2.33 Å, 2 Ca at 2.41–3.00 Å
O ×1 at 0.4264 0.0000 0.0151; neighbours 2 Mn at 1.89 Å, 4 Ca at 2.32–3.00 Å
O ×1 at 0.0721 0.0000 0.5179; neighbours 2 Mn at 1.89 Å, 4 Ca at 2.32–3.01 Å
Volume 212.0 Å³ per formula unit, formation energy -46.32 eV per formula unit

LuPt2B
Space group P6_222 (No. 180), 12 atoms in the conventional cell
Cell: a = 5.225 Å, c = 7.833 Å
Lu ×3 at 0.5000 0.0000 0.5000; neighbours 4 B at 2.92 Å, 10 Pt at 2.95–3.16 Å, 4 Lu at 3.69 Å
B ×3 at 0.5000 0.0000 0.0000; neighbours 4 Pt at 2.05 Å, 4 Lu at 2.92 Å
Pt ×6 at 0.8492 0.6984 0.5000; neighbours 2 B at 2.05 Å, 5 Pt at 2.73–3.17 Å, 5 Lu at 2.95–3.16 Å
Volume 61.7 Å³ per formula unit, formation energy -3.85 eV per formula unit

CuCrSe2
Space group R3m (No. 160), 12 atoms in the conventional cell
Cell: a = 3.680 Å, c = 19.192 Å
Cr ×3 at 0.3333 0.6667 0.6668; neighbours 6 Se at 2.50–2.59 Å
Cu ×3 at 0.0000 0.0000 0.8562; neighbours 4 Se at 2.32–2.48 Å
Se ×3 at 0.0000 0.0000 0.7352; neighbours 1 Cu at 2.32 Å, 3 Cr at 2.50 Å
Se ×3 at 0.3333 0.6667 0.9231; neighbours 3 Cu at 2.48 Å, 3 Cr at 2.59 Å
Volume 75.0 Å³ per formula unit, formation energy -2.25 eV per formula unit


Crystal structures (±5 kJ/mol per atom)

### BeTc2Si
Space group Fm-3m (No. 225), 16 atoms in the conventional cell
Cell: a = 5.773 Å
Be ×4 at 0.5000 0.0000 0.5000; neighbours 8 Tc at 2.50 Å
Si ×4 at 0.5000 0.0000 0.0000; neighbours 8 Tc at 2.50 Å
Tc ×8 at 0.2500 0.7500 0.2500; neighbours 4 Si at 2.50 Å, 4 Be at 2.50 Å, 6 Tc at 2.89 Å
Volume 48.1 Å³ per formula unit, formation energy -86 kJ/mol

---

### Sr6Cu3N5
Space group P4_2mc (No. 105), 28 atoms in the conventional cell
Cell: a = 8.618 Å, c = 7.301 Å
Sr ×2 at 0.5000 0.5000 0.4996; neighbours 4 N at 2.57–2.69 Å
Sr ×2 at 0.5000 0.0000 0.0238; neighbours 5 N at 2.48–2.88 Å
Sr ×8 at 0.7658 0.8034 0.7115; neighbours 4 N at 2.61–2.91 Å
Cu ×2 at 0.0000 0.0000 0.9739; neighbours 2 N at 1.85 Å
Cu ×4 at 0.5000 0.8585 0.4339; neighbours 2 N at 1.87–1.90 Å, 1 Cu at 2.44 Å
N ×2 at 0.5000 0.0000 0.6337; neighbours 2 Cu at 1.90 Å, 5 Sr at 2.85–2.91 Å
N ×4 at 0.5000 0.2812 0.2378; neighbours 1 Cu at 1.87 Å, 5 Sr at 2.57–2.88 Å
N ×4 at 0.0000 0.2141 0.4849; neighbours 1 Cu at 1.85 Å, 5 Sr at 2.48–2.62 Å
Volume 271.1 Å³ per formula unit, formation energy -747 kJ/mol

---

### UTeSe
Space group P6_3/mmc (No. 194), 6 atoms in the conventional cell
Cell: a = 5.360 Å, c = 5.934 Å
U ×2 at 0.3333 0.6667 0.2500; neighbours 5 Se at 2.97–3.09 Å, 6 Te at 3.43 Å
Te ×2 at 0.0000 0.0000 0.0000; neighbours 2 Te at 2.97 Å, 6 U at 3.43 Å
Se ×2 at 0.3333 0.6667 0.7500; neighbours 5 U at 2.97–3.09 Å
Volume 73.8 Å³ per formula unit, formation energy -345 kJ/mol

---

### Ca2AuP
Space group Amm2 (No. 38), 8 atoms in the conventional cell
Cell: a = 4.248 Å, b = 4.021 Å, c = 10.892 Å
Ca ×2 at 0.0000 0.5000 0.1114; neighbours 4 P at 2.99 Å, 3 Au at 3.07–3.11 Å, 10 Ca at 3.71–4.25 Å
Ca ×2 at 0.5000 0.5000 0.3911; neighbours 4 Au at 3.00 Å, 3 P at 3.02–3.15 Å, 10 Ca at 3.71–4.25 Å
P ×2 at 0.5000 0.0000 0.1680; neighbours 2 Au at 2.76 Å, 7 Ca at 2.99–3.15 Å
Au ×2 at 0.0000 0.0000 0.3294; neighbours 2 P at 2.76 Å, 7 Ca at 3.00–3.11 Å
Volume 93.0 Å³ per formula unit, formation energy -357 kJ/mol